## Crystal structures (computed, ±0.7 kcal/mol per atom)

RbMo3Cl7
Space group C2/c (No. 15), 88 atoms in the conventional cell
Cell: a = 19.209 Å, b = 14.404 Å, c = 9.372 Å, β = 116.99 °
Rb ×4 at 0.5000 0.4269 0.2500; neighbours 8 Cl at 3.21–3.84 Å
Rb ×4 at 0.5000 0.0000 0.0000; neighbours 8 Cl at 3.14–3.76 Å
Mo ×8 at 0.7087 0.2750 0.1396; neighbours 5 Cl at 2.42–2.47 Å, 4 Mo at 2.60 Å
Mo ×8 at 0.3335 0.6914 0.1619; neighbours 5 Cl at 2.44–2.48 Å, 4 Mo at 2.59 Å
Mo ×8 at 0.3032 0.8604 0.0544; neighbours 5 Cl at 2.46–2.47 Å, 4 Mo at 2.59 Å
Cl ×8 at 0.7398 0.1140 0.2327; neighbours 3 Mo at 2.45 Å
Cl ×8 at 0.3759 0.0076 0.1312; neighbours 1 Mo at 2.46 Å, 2 Rb at 3.14–3.19 Å
Cl ×8 at 0.3414 0.8223 0.3378; neighbours 3 Mo at 2.46 Å, 1 Rb at 3.73 Å
Cl ×8 at 0.4188 0.7770 0.0719; neighbours 3 Mo at 2.47–2.48 Å, 1 Rb at 3.76 Å
Cl ×8 at 0.1819 0.9340 0.0287; neighbours 3 Mo at 2.46 Å, 1 Rb at 3.84 Å
Cl ×8 at 0.6549 0.3081 0.3226; neighbours 1 Mo at 2.42 Å, 1 Rb at 3.23 Å
Cl ×8 at 0.5571 0.3893 0.6246; neighbours 1 Mo at 2.44 Å, 2 Rb at 3.21–3.28 Å
Volume 288.8 Å³ per formula unit, formation energy -331 kcal/mol

Rb3Mo2Cl9
Space group P6_3/mmc (No. 194), 28 atoms in the conventional cell
Cell: a = 7.110 Å, c = 16.679 Å
Rb ×2 at 0.0000 0.0000 0.7500; neighbours 12 Cl at 3.37–3.56 Å
Rb ×4 at 0.6667 0.3333 0.5718; neighbours 12 Cl at 3.39–3.57 Å
Mo ×4 at 0.6667 0.3333 0.3251; neighbours 6 Cl at 2.39–2.48 Å, 1 Mo at 2.50 Å
Cl ×12 at 0.1732 0.3465 0.9066; neighbours 1 Mo at 2.39 Å, 4 Rb at 3.37–3.57 Å
Cl ×6 at 0.9859 0.4929 0.7500; neighbours 2 Mo at 2.48 Å, 4 Rb at 3.56 Å
Volume 365.1 Å³ per formula unit, formation energy -536 kcal/mol

MoTe3Cl16
Space group Cc (No. 9), 80 atoms in the conventional cell
Cell: a = 15.214 Å, b = 12.645 Å, c = 11.667 Å, β = 90.28 °
Te ×4 at 0.3544 0.1005 0.0024; neighbours 5 Cl at 2.30–2.84 Å
Te ×4 at 0.6444 0.9012 0.5003; neighbours 5 Cl at 2.30–2.85 Å
Te ×4 at 0.5008 0.3719 0.7352; neighbours 5 Cl at 2.32–2.85 Å
Mo ×4 at 0.5004 0.8256 0.9696; neighbours 6 Cl at 2.26–2.45 Å
Cl ×4 at 0.2435 0.0117 0.0986; neighbours 1 Te at 2.32 Å
Cl ×4 at 0.7559 0.9939 0.5920; neighbours 1 Te at 2.32 Å
Cl ×4 at 0.2646 0.1669 0.8604; neighbours 1 Te at 2.30 Å
Cl ×4 at 0.7312 0.8371 0.3553; neighbours 1 Te at 2.30 Å
Cl ×4 at 0.3483 0.2498 0.1185; neighbours 1 Te at 2.33 Å
Cl ×4 at 0.6580 0.7506 0.6146; neighbours 1 Te at 2.33 Å
Cl ×4 at 0.5024 0.5125 0.6079; neighbours 1 Te at 2.32 Å
Cl ×4 at 0.8855 0.9397 0.8418; neighbours 1 Te at 2.32 Å
Cl ×4 at 0.1136 0.0580 0.3485; neighbours 1 Te at 2.34 Å
Cl ×4 at 0.6135 0.7495 0.0822; neighbours 1 Mo at 2.37 Å
Cl ×4 at 0.3894 0.2624 0.5805; neighbours 1 Mo at 2.40 Å, 1 Te at 2.83 Å
Cl ×4 at 0.5019 0.6942 0.8385; neighbours 1 Mo at 2.26 Å
Cl ×4 at 0.3854 0.9170 0.8676; neighbours 1 Mo at 2.41 Å, 1 Te at 2.84 Å
Cl ×4 at 0.6120 0.0791 0.3626; neighbours 1 Mo at 2.43 Å, 1 Te at 2.81 Å
Cl ×4 at 0.4971 0.9674 0.1123; neighbours 1 Mo at 2.45 Å
Cl ×4 at 0.4981 0.1959 0.8882; neighbours 3 Te at 2.84–2.85 Å
Volume 561.1 Å³ per formula unit, formation energy -346 kcal/mol

MoTe3Cl16
Space group P2_1 (No. 4), 40 atoms in the conventional cell
Cell: a = 9.871 Å, b = 11.676 Å, c = 9.887 Å, β = 100.28 °
Te ×2 at 0.7451 0.0002 0.9537; neighbours 5 Cl at 2.30–2.84 Å
Te ×2 at 0.5458 0.5009 0.7566; neighbours 5 Cl at 2.30–2.85 Å
Te ×2 at 0.8721 0.7355 0.3706; neighbours 5 Cl at 2.32–2.85 Å
Mo ×2 at 0.3244 0.9699 0.8263; neighbours 6 Cl at 2.26–2.45 Å
Cl ×2 at 0.7674 0.0955 0.7530; neighbours 1 Te at 2.32 Å
Cl ×2 at 0.7476 0.5960 0.7367; neighbours 1 Te at 2.32 Å
Cl ×2 at 0.9005 0.8579 0.9297; neighbours 1 Te at 2.30 Å
Cl ×2 at 0.5702 0.3577 0.6033; neighbours 1 Te at 2.30 Å
Cl ×2 at 0.9017 0.1154 0.0959; neighbours 1 Te at 2.32 Å
Cl ×2 at 0.4050 0.6156 0.5960; neighbours 1 Te at 2.34 Å
Cl ×2 at 0.0144 0.6090 0.5105; neighbours 1 Te at 2.32 Å
Cl ×2 at 0.0546 0.8477 0.3264; neighbours 1 Te at 2.33 Å
Cl ×2 at 0.1763 0.3444 0.4472; neighbours 1 Te at 2.32 Å
Cl ×2 at 0.1347 0.0832 0.8624; neighbours 1 Mo at 2.37 Å
Cl ×2 at 0.6490 0.5809 0.3715; neighbours 1 Mo at 2.40 Å, 1 Te at 2.85 Å
Cl ×2 at 0.1900 0.8401 0.6960; neighbours 1 Mo at 2.26 Å
Cl ×2 at 0.5296 0.8654 0.8034; neighbours 1 Mo at 2.41 Å, 1 Te at 2.84 Å
Cl ×2 at 0.6947 0.3643 0.9663; neighbours 1 Mo at 2.43 Å, 1 Te at 2.81 Å
Cl ×2 at 0.4702 0.1117 0.9648; neighbours 1 Mo at 2.45 Å
Cl ×2 at 0.6945 0.8856 0.1931; neighbours 3 Te at 2.84 Å
Volume 560.6 Å³ per formula unit, formation energy -346 kcal/mol

MoTe2Cl12
Space group R-3 (No. 148), 135 atoms in the conventional cell
Cell: a = 11.013 Å, c = 34.808 Å
Te ×18 at 0.6408 0.6327 0.2520; neighbours 3 Cl at 2.31 Å
Mo ×6 at 0.0000 0.0000 0.2525; neighbours 6 Cl at 2.38 Å
Mo ×3 at 0.3333 0.6667 0.1667; neighbours 6 Cl at 2.37 Å
Cl ×18 at 0.4435 0.5430 0.2908; neighbours 1 Te at 2.32 Å
Cl ×18 at 0.5591 0.4471 0.2094; neighbours 1 Te at 2.31 Å
Cl ×18 at 0.7529 0.5494 0.2912; neighbours 1 Te at 2.32 Å
Cl ×18 at 0.9041 0.7969 0.2126; neighbours 1 Mo at 2.39 Å
Cl ×18 at 0.7967 0.8976 0.2923; neighbours 1 Mo at 2.38 Å
Cl ×18 at 0.5371 0.7814 0.2053; neighbours 1 Mo at 2.37 Å
Volume 406.3 Å³ per formula unit, formation energy -269 kcal/mol

N4Cl
Space group P2_1 (No. 4), 20 atoms in the conventional cell
Cell: a = 5.472 Å, b = 11.525 Å, c = 7.404 Å, β = 97.70 °
N ×2 at 0.1786 0.5712 0.1647; neighbours 1 N at 1.10 Å
N ×2 at 0.2334 0.8567 0.7365; neighbours 1 N at 1.10 Å
N ×2 at 0.3330 0.6285 0.1450; neighbours 1 N at 1.10 Å
N ×2 at 0.3101 0.9257 0.6587; neighbours 1 N at 1.10 Å
N ×2 at 0.2495 0.2675 0.0517; neighbours 1 N at 1.10 Å
N ×2 at 0.1283 0.1821 0.5025; neighbours 1 N at 1.09 Å
N ×2 at 0.8692 0.8176 0.0517; neighbours 1 N at 1.10 Å
N ×2 at 0.7133 0.7410 0.4778; neighbours 1 N at 1.09 Å
Cl ×2 at 0.3383 0.5413 0.6794; neighbours 1 Cl at 1.99 Å
Cl ×2 at 0.3506 0.9683 0.2040; neighbours 1 Cl at 1.99 Å
Volume 115.7 Å³ per formula unit, formation energy -7 kcal/mol

N3Cl
Space group Cmc2_1 (No. 36), 16 atoms in the conventional cell
Cell: a = 5.440 Å, b = 11.593 Å, c = 4.279 Å
N ×4 at 0.5000 0.2298 0.4312; neighbours 1 N at 1.25 Å, 1 Cl at 1.75 Å
N ×4 at 0.5000 0.3188 0.5977; neighbours 2 N at 1.13–1.25 Å
N ×4 at 0.5000 0.4060 0.7150; neighbours 1 N at 1.13 Å
Cl ×4 at 0.5000 0.1089 0.6756; neighbours 1 N at 1.75 Å
Volume 67.5 Å³ per formula unit, formation energy 82 kcal/mol

NCl3
Space group Pnma (No. 62), 48 atoms in the conventional cell
Cell: a = 7.391 Å, b = 9.246 Å, c = 16.287 Å
N ×4 at 0.3961 0.7500 0.0532; neighbours 3 Cl at 1.76 Å
N ×4 at 0.3068 0.7500 0.3465; neighbours 3 Cl at 1.76 Å
N ×4 at 0.5469 0.7500 0.6943; neighbours 3 Cl at 1.76 Å
Cl ×8 at 0.2676 0.5966 0.0794; neighbours 1 N at 1.76 Å
Cl ×4 at 0.4208 0.7500 0.9459; neighbours 1 N at 1.76 Å
Cl ×8 at 0.2789 0.5971 0.4095; neighbours 1 N at 1.76 Å
Cl ×4 at 0.1275 0.7500 0.2753; neighbours 1 N at 1.76 Å
Cl ×8 at 0.4777 0.5971 0.7502; neighbours 1 N at 1.76 Å
Cl ×4 at 0.4228 0.7500 0.6016; neighbours 1 N at 1.77 Å
Volume 92.7 Å³ per formula unit, formation energy 42 kcal/mol